Relaxed crystal structure (calculated, ±0.03 eV/atom)

Li2VSi2O7
Space group P1 (No. 1), 72 atoms in the conventional cell
Cell: a = 8.383 Å, b = 8.419 Å, c = 12.882 Å, α = 92.22 °, β = 91.11 °, γ = 119.73 °
Li: neighbours 3 to 4 O at 1.82–2.48 Å
V: neighbours 5 to 6 O at 1.69–2.15 Å
Si: neighbours 4 O at 1.57–1.69 Å
O: neighbours 1 to 2 Si at 1.57–1.69 Å, 0 to 2 Li at 1.82–2.48 Å, 0 to 1 V at 1.69–2.15 Å
Volume 131.4 Å³ per formula unit, formation energy -2.745 eV/atom